# Crystal structures (calculated, ±6 kJ/mol per atom)

### UH2S2O10
Space group P2_1/c (No. 14), 60 atoms in the conventional cell
Cell: a = 7.759 Å, b = 8.180 Å, c = 13.329 Å, β = 110.79 °
U ×4 at 0.1801 0.2787 0.4153; neighbours 7 O at 1.76–2.42 Å
H ×4 at 0.4761 0.5602 0.7724; neighbours 1 O at 0.99 Å
H ×4 at 0.2497 0.8040 0.3889; neighbours 1 O at 0.99 Å
S ×4 at 0.5341 0.3983 0.6603; neighbours 4 O at 1.45–1.54 Å
S ×4 at 0.9756 0.8747 0.3693; neighbours 4 O at 1.44–1.54 Å
O ×4 at 0.9859 0.4029 0.3942; neighbours 1 U at 1.76 Å
O ×4 at 0.3735 0.1533 0.4361; neighbours 1 U at 1.76 Å
O ×4 at 0.6576 0.5029 0.6291; neighbours 1 S at 1.45 Å, 1 U at 2.38 Å
O ×4 at 0.3464 0.4114 0.5838; neighbours 1 S at 1.46 Å, 1 U at 2.41 Å
O ×4 at 0.6038 0.2321 0.6790; neighbours 1 S at 1.45 Å
O ×4 at 0.5339 0.4532 0.7705; neighbours 1 H at 0.99 Å, 1 S at 1.54 Å
O ×4 at 0.8793 0.8645 0.4441; neighbours 1 S at 1.44 Å, 1 U at 2.39 Å
O ×4 at 0.8904 0.7722 0.2758; neighbours 1 S at 1.45 Å, 1 U at 2.41 Å
O ×4 at 0.9928 0.0424 0.3381; neighbours 1 S at 1.45 Å, 1 U at 2.42 Å
O ×4 at 0.1692 0.8077 0.4324; neighbours 1 H at 0.99 Å, 1 S at 1.54 Å
Volume 197.7 Å³ per formula unit, formation energy -2753 kJ/mol

### VH14SO11
Space group P2_1/c (No. 14), 108 atoms in the conventional cell
Cell: a = 13.905 Å, b = 6.434 Å, c = 10.917 Å, β = 105.37 °
V ×2 at 0.5000 0.0000 0.5000; neighbours 6 O at 2.12–2.15 Å
V ×2 at 0.0000 0.5000 0.5000; neighbours 6 O at 2.12–2.18 Å
H ×4 at 0.3441 0.2309 0.5382; neighbours 1 O at 0.97 Å
H ×4 at 0.3699 0.0525 0.6413; neighbours 1 O at 0.98 Å
H ×4 at 0.3848 0.8137 0.2922; neighbours 1 O at 0.97 Å
H ×4 at 0.3453 0.0435 0.2932; neighbours 1 O at 0.97 Å
H ×4 at 0.4786 0.3895 0.3791; neighbours 1 O at 0.97 Å
H ×4 at 0.5883 0.3788 0.4648; neighbours 1 O at 0.97 Å
H ×4 at 0.0791 0.5128 0.2986; neighbours 1 O at 0.97 Å
H ×4 at 0.9670 0.4638 0.2424; neighbours 1 O at 0.98 Å
H ×4 at 0.9065 0.8644 0.4988; neighbours 1 O at 0.98 Å
H ×4 at 0.8695 0.7775 0.3608; neighbours 1 O at 0.97 Å
H ×4 at 0.7980 0.4219 0.4616; neighbours 1 O at 0.98 Å
H ×4 at 0.8333 0.2686 0.3686; neighbours 1 O at 0.98 Å
H ×4 at 0.1575 0.8736 0.4212; neighbours 1 O at 0.97 Å
H ×4 at 0.1835 0.0807 0.3604; neighbours 1 O at 0.97 Å
S ×4 at 0.2756 0.4707 0.3272; neighbours 4 O at 1.47–1.48 Å
O ×4 at 0.2969 0.4724 0.4679; neighbours 1 S at 1.48 Å
O ×4 at 0.3665 0.5357 0.2912; neighbours 1 S at 1.48 Å
O ×4 at 0.1938 0.6160 0.2737; neighbours 1 S at 1.47 Å
O ×4 at 0.2481 0.2584 0.2788; neighbours 1 S at 1.48 Å
O ×4 at 0.3713 0.0913 0.5554; neighbours 2 H at 0.97 Å, 1 V at 2.12 Å
O ×4 at 0.4049 0.9577 0.3117; neighbours 2 H at 0.97 Å, 1 V at 2.15 Å
O ×4 at 0.5279 0.2982 0.4327; neighbours 2 H at 0.97 Å, 1 V at 2.13 Å
O ×4 at 0.0226 0.4448 0.3185; neighbours 2 H at 0.97 Å, 1 V at 2.12 Å
O ×4 at 0.9271 0.7837 0.4338; neighbours 2 H at 0.97 Å, 1 V at 2.12 Å
O ×4 at 0.8553 0.3472 0.4476; neighbours 2 H at 0.98 Å, 1 V at 2.18 Å
O ×4 at 0.1314 0.0066 0.3866; neighbours 2 H at 0.97 Å
Volume 235.4 Å³ per formula unit, formation energy -3371 kJ/mol

### VH10SO10
Space group Pmn2_1 (No. 31), 44 atoms in the conventional cell
Cell: a = 7.187 Å, b = 9.257 Å, c = 6.127 Å
V ×2 at 0.0000 0.2850 0.4994; neighbours 6 O at 1.59–2.22 Å
H ×4 at 0.1086 0.1782 0.9099; neighbours 1 O at 0.97 Å
H ×4 at 0.1795 0.0346 0.4952; neighbours 1 O at 0.98 Å
H ×4 at 0.2615 0.1388 0.3147; neighbours 1 O at 0.98 Å
H ×4 at 0.3096 0.3808 0.6976; neighbours 1 O at 0.98 Å
H ×4 at 0.1586 0.5095 0.6883; neighbours 1 O at 0.98 Å
S ×2 at 0.0000 0.7606 0.5322; neighbours 4 O at 1.46–1.49 Å
O ×2 at 0.0000 0.3396 0.2536; neighbours 1 V at 1.59 Å
O ×2 at 0.0000 0.1691 0.8169; neighbours 2 H at 0.97 Å, 1 V at 2.22 Å
O ×4 at 0.2045 0.1362 0.4603; neighbours 2 H at 0.98 Å, 1 V at 2.03 Å
O ×4 at 0.1955 0.4164 0.6272; neighbours 2 H at 0.98 Å, 1 V at 2.02 Å
O ×4 at 0.1684 0.8538 0.5494; neighbours 1 S at 1.49 Å
O ×2 at 0.0000 0.6577 0.7138; neighbours 1 S at 1.46 Å
O ×2 at 0.0000 0.6867 0.3206; neighbours 1 S at 1.47 Å
Volume 203.8 Å³ per formula unit, formation energy -2980 kJ/mol

### YH3S3O12
Space group Pbca (No. 61), 152 atoms in the conventional cell
Cell: a = 9.488 Å, b = 16.447 Å, c = 11.917 Å
Y ×8 at 0.3316 0.2299 0.6087; neighbours 8 O at 2.30–2.37 Å
H ×8 at 0.5993 0.4352 0.7568; neighbours 1 O at 0.99 Å
H ×8 at 0.1239 0.5061 0.4201; neighbours 1 O at 0.99 Å
H ×8 at 0.3821 0.4455 0.4271; neighbours 1 O at 0.98 Å
S ×8 at 0.6679 0.3376 0.6568; neighbours 4 O at 1.44–1.55 Å
S ×8 at 0.5943 0.1020 0.4869; neighbours 4 O at 1.44–1.56 Å
S ×8 at 0.4818 0.3394 0.3656; neighbours 4 O at 1.45–1.56 Å
O ×8 at 0.5348 0.2949 0.6666; neighbours 1 S at 1.45 Å, 1 Y at 2.31 Å
O ×8 at 0.2684 0.3112 0.7597; neighbours 1 S at 1.44 Å, 1 Y at 2.32 Å
O ×8 at 0.6379 0.4290 0.6802; neighbours 1 H at 0.99 Å, 1 S at 1.55 Å
O ×8 at 0.7248 0.3384 0.5446; neighbours 1 S at 1.44 Å, 1 Y at 2.37 Å
O ×8 at 0.1970 0.3367 0.5400; neighbours 1 S at 1.44 Å, 1 Y at 2.32 Å
O ×8 at 0.4883 0.1277 0.5663; neighbours 1 S at 1.44 Å, 1 Y at 2.30 Å
O ×8 at 0.5312 0.0634 0.3894; neighbours 1 S at 1.45 Å
O ×8 at 0.1855 0.4634 0.4513; neighbours 1 H at 0.99 Å, 1 S at 1.56 Å
O ×8 at 0.6272 0.3317 0.3304; neighbours 1 S at 1.45 Å, 1 Y at 2.31 Å
O ×8 at 0.4432 0.2769 0.4456; neighbours 1 S at 1.45 Å, 1 Y at 2.34 Å
O ×8 at 0.4774 0.4230 0.4265; neighbours 1 H at 0.98 Å, 1 S at 1.56 Å
O ×8 at 0.3840 0.3449 0.2728; neighbours 1 S at 1.45 Å, 1 Y at 2.36 Å
Volume 232.4 Å³ per formula unit, formation energy -3341 kJ/mol

### Zn7H10S2O18
Space group P-1 (No. 2), 37 atoms in the conventional cell
Cell: a = 5.436 Å, b = 7.983 Å, c = 8.913 Å, α = 67.16 °, β = 85.05 °, γ = 84.28 °
Zn ×1 at 0.5000 0.0000 0.0000; neighbours 6 O at 2.01–2.25 Å
Zn ×2 at 0.0036 0.1875 0.8118; neighbours 5 O at 1.98–2.25 Å
Zn ×2 at 0.5006 0.3419 0.6683; neighbours 6 O at 2.07–2.18 Å
Zn ×2 at 0.0420 0.3466 0.3928; neighbours 4 O at 1.94–1.99 Å
H ×2 at 0.2872 0.1064 0.6006; neighbours 1 O at 0.97 Å
H ×2 at 0.6105 0.3217 0.4017; neighbours 1 O at 0.97 Å
H ×2 at 0.7260 0.6605 0.0618; neighbours 1 O at 0.97 Å
H ×2 at 0.7309 0.9937 0.7438; neighbours 1 O at 0.97 Å
H ×2 at 0.7505 0.4464 0.8496; neighbours 1 O at 0.98 Å
S ×2 at 0.7836 0.2205 0.1762; neighbours 4 O at 1.45–1.51 Å
O ×2 at 0.8184 0.0977 0.0822; neighbours 1 S at 1.51 Å, 2 Zn at 2.25 Å
O ×2 at 0.7315 0.4067 0.0643; neighbours 1 S at 1.45 Å
O ×2 at 0.4130 0.8450 0.6967; neighbours 1 S at 1.46 Å
O ×2 at 0.0215 0.2026 0.2556; neighbours 1 S at 1.50 Å, 1 Zn at 1.99 Å
O ×2 at 0.2117 0.2245 0.5940; neighbours 1 H at 0.97 Å, 3 Zn at 1.94–2.18 Å
O ×2 at 0.6871 0.4019 0.4401; neighbours 1 H at 0.97 Å, 3 Zn at 1.98–2.09 Å
O ×2 at 0.6992 0.7510 0.1099; neighbours 1 H at 0.97 Å, 3 Zn at 1.99–2.08 Å
O ×2 at 0.6959 0.0898 0.7849; neighbours 1 H at 0.97 Å, 3 Zn at 1.98–2.10 Å
O ×2 at 0.7956 0.4355 0.7451; neighbours 1 H at 0.98 Å, 3 Zn at 1.94–2.10 Å
Volume 354.2 Å³ per formula unit, formation energy -5484 kJ/mol

### ZnH12S2O12
Space group P-1 (No. 2), 27 atoms in the conventional cell
Cell: a = 6.420 Å, b = 6.672 Å, c = 6.788 Å, α = 101.30 °, β = 96.01 °, γ = 94.62 °
Zn ×1 at 0.0000 0.0000 0.0000; neighbours 6 O at 2.07–2.09 Å
H ×2 at 0.1956 0.0765 0.3920; neighbours 1 O at 0.97 Å
H ×2 at 0.1913 0.8424 0.2985; neighbours 1 O at 0.97 Å
H ×2 at 0.7026 0.8552 0.1885; neighbours 1 O at 0.97 Å
H ×2 at 0.3966 0.1670 0.0343; neighbours 1 O at 0.97 Å
H ×2 at 0.8261 0.3333 0.1638; neighbours 1 O at 0.97 Å
H ×2 at 0.0664 0.4100 0.1760; neighbours 1 O at 0.97 Å
S ×2 at 0.5022 0.5451 0.3585; neighbours 3 O at 1.45 Å, 1 S at 2.13 Å
O ×2 at 0.6602 0.7208 0.3980; neighbours 1 S at 1.45 Å
O ×2 at 0.7105 0.4070 0.6933; neighbours 1 S at 1.45 Å
O ×2 at 0.4402 0.6336 0.7758; neighbours 1 S at 1.45 Å
O ×2 at 0.1244 0.9656 0.2868; neighbours 2 H at 0.97 Å, 1 Zn at 2.09 Å
O ×2 at 0.2962 0.0813 0.9283; neighbours 2 H at 0.97 Å, 1 Zn at 2.07 Å
O ×2 at 0.9560 0.3039 0.1076; neighbours 2 H at 0.97 Å, 1 Zn at 2.07 Å
Volume 282.0 Å³ per formula unit, formation energy -3287 kJ/mol